Relaxed crystal structures (calculated, ±1.2 kcal/mol per atom)

### Mg6CoVO8
Space group P4/mmm (No. 123), 16 atoms in the conventional cell
Cell: a = 4.212 Å, c = 8.430 Å
Mg ×1 at 0.5000 0.5000 0.0000
Mg ×1 at 0.5000 0.5000 0.5000
Mg ×4 at 0.5000 0.0000 0.7519
V ×1 at 0.0000 0.0000 0.5000
Co ×1 at 0.0000 0.0000 0.0000
O ×2 at 0.0000 0.0000 0.7509
O ×2 at 0.5000 0.5000 0.7500
O ×2 at 0.5000 0.0000 0.0000
O ×2 at 0.5000 0.0000 0.5000
Volume 149.6 Å³ per formula unit, formation energy -1015 kcal/mol
Same arrangement of atoms: Mg6HfTiO8, Mg6NiSnO8, Mg6CrHfO8, SrMg6NiO8

### NdRh3
Space group Cmmm (No. 65), 8 atoms in the conventional cell
Cell: a = 5.721 Å, b = 7.688 Å, c = 2.989 Å
Nd ×2 at 0.0000 0.5000 0.0000
Rh ×4 at 0.7500 0.2500 0.5000
Rh ×2 at 0.5000 0.5000 0.0000
Volume 65.7 Å³ per formula unit, formation energy -23 kcal/mol

### LiSrVF6
Space group P-31c (No. 163), 18 atoms in the conventional cell
Cell: a = 5.171 Å, c = 10.391 Å
Sr ×2 at 0.0000 0.0000 0.5000
Li ×2 at 0.3333 0.6667 0.7500
V ×2 at 0.6667 0.3333 0.7500
F ×12 at 0.6404 0.0124 0.6452
Volume 120.3 Å³ per formula unit, formation energy -738 kcal/mol
Same arrangement of atoms: DyCrTeO6, ErCrTeO6, HoCrTeO6, TbCrTeO6

### NdCoSi2
Space group Cmcm (No. 63), 16 atoms in the conventional cell
Cell: a = 4.120 Å, b = 16.409 Å, c = 4.011 Å
Nd ×4 at 0.0000 0.8919 0.7500
Co ×4 at 0.5000 0.8200 0.2500
Si ×4 at 0.5000 0.7496 0.7500
Si ×4 at 0.5000 0.9575 0.2500
Volume 67.8 Å³ per formula unit, formation energy -71 kcal/mol

* * *

Relaxed crystal structure

### TiCrMn
Space group Amm2 (No. 38), 24 atoms in the conventional cell
Cell: a = 7.893 Å, b = 4.847 Å, c = 8.371 Å
Ti ×4; neighbours 5 Mn at 2.80–2.85 Å, 7 Cr at 2.84 Å, 4 Ti at 2.96–2.98 Å
Ti ×4; neighbours 5 Cr at 2.82–2.84 Å, 7 Mn at 2.82 Å, 4 Ti at 2.95 Å
Mn ×2; neighbours 6 Cr at 2.36–2.48 Å, 6 Ti at 2.82–2.85 Å
Mn ×4; neighbours 4 Mn at 2.33–2.51 Å, 2 Cr at 2.41 Å, 6 Ti at 2.80–2.83 Å
Mn ×2; neighbours 4 Mn at 2.33–2.51 Å, 2 Cr at 2.42 Å, 6 Ti at 2.80–2.84 Å
Cr ×4; neighbours 4 Mn at 2.41–2.47 Å, 2 Cr at 2.48 Å, 6 Ti at 2.82–2.85 Å
Cr ×4; neighbours 2 Mn at 2.36–2.48 Å, 4 Cr at 2.37–2.48 Å, 6 Ti at 2.82–2.85 Å
Volume 40.0 Å³ per formula unit, formation energy -11 kcal/mol